# Crystal structures (calculated, ±0.03 eV/atom)

### K2LiCeBr6
Space group Fm-3m (No. 225), 40 atoms in the conventional cell
Cell: a = 10.994 Å
K ×8; neighbours 12 Br at 3.89 Å
Li ×4; neighbours 6 Br at 2.65 Å
Ce ×4; neighbours 6 Br at 2.85 Å
Br ×24; neighbours 1 Li at 2.65 Å, 1 Ce at 2.85 Å, 4 K at 3.89 Å
Volume 332.2 Å³ per formula unit, formation energy −1.986 eV/atom
Same arrangement of atoms: TbEu2TaO6, Sr2HfTiO6, Cs2NaLaBr6, Rb2AgBiI6

### La3Ti2TaO11
Space group Pmc2_1 (No. 26), 34 atoms in the conventional cell
Cell: a = 3.918 Å, b = 19.967 Å, c = 5.583 Å
La ×2; neighbours 9 O at 2.44–2.84 Å
La ×2; neighbours 9 O at 2.39–2.94 Å
La ×2; neighbours 12 O at 2.42–3.11 Å
Ta ×2; neighbours 6 O at 1.88–2.10 Å
Ti ×2; neighbours 6 O at 1.78–2.28 Å
Ti ×2; neighbours 6 O at 1.78–2.26 Å
O ×2; neighbours 1 Ta at 2.01 Å, 3 La at 2.39–2.44 Å
O ×2; neighbours 2 Ti at 1.78–2.28 Å, 4 La at 2.94–3.11 Å
O ×2; neighbours 2 Ta at 1.93–2.10 Å, 2 La at 2.84 Å
O ×2; neighbours 1 Ti at 1.78 Å, 3 La at 2.50–2.68 Å
O ×2; neighbours 2 Ti at 1.93–2.26 Å, 4 La at 2.59–2.92 Å
O ×2; neighbours 2 Ta at 1.97 Å, 1 La at 2.64 Å
O ×2; neighbours 1 Ta at 1.88 Å, 3 La at 2.49–2.82 Å
O ×2; neighbours 1 Ti at 1.87 Å, 3 La at 2.43–2.45 Å
O ×2; neighbours 2 Ti at 1.99 Å, 2 La at 2.56–2.61 Å
O ×2; neighbours 2 Ti at 1.99 Å, 3 La at 2.59–2.96 Å
O ×2; neighbours 2 Ti at 1.95–1.97 Å, 2 La at 2.42 Å
Volume 218.4 Å³ per formula unit, formation energy −3.596 eV/atom

# Crystal structure (±0.05 eV per atom)

### NaSr4As4
Space group Pnma (No. 62), 36 atoms in the conventional cell
Cell: a = 7.692 Å, b = 15.829 Å, c = 8.171 Å
Na ×4 at 0.6885 0.2500 0.0191; neighbours 5 As at 2.97–3.42 Å, 8 Sr at 3.59–3.71 Å
Sr ×8 at 0.8585 0.3767 0.6723; neighbours 6 As at 3.05–3.20 Å, 2 Na at 3.59–3.71 Å, 8 Sr at 3.80–4.46 Å
Sr ×8 at 0.4961 0.9039 0.6914; neighbours 7 As at 3.16–3.42 Å, 2 Na at 3.68–3.71 Å, 9 Sr at 3.80–4.87 Å
As ×4 at 0.5579 0.2500 0.5878; neighbours 1 As at 2.51 Å, 1 Na at 2.97 Å, 6 Sr at 3.14–3.36 Å
As ×8 at 0.6935 0.4642 0.9661; neighbours 7 Sr at 3.05–3.42 Å, 1 Na at 3.42 Å
As ×4 at 0.7931 0.2500 0.3743; neighbours 1 As at 2.51 Å, 2 Na at 3.01–3.16 Å, 6 Sr at 3.19–3.34 Å
Volume 248.7 Å³ per formula unit, formation energy -10.16 eV per formula unit